Relaxed crystal structures (computed, ±5 kJ/mol per atom)

HoOs2Si2
Space group I4/mmm (No. 139), 10 atoms in the conventional cell
Cell: a = 4.138 Å, c = 9.568 Å
Ho ×2 at 0.0000 0.0000 0.0000; neighbours 8 Os at 3.16 Å, 10 Si at 3.17–3.57 Å, 4 Ho at 4.14 Å
Si ×4 at 0.0000 0.0000 0.6273; neighbours 4 Os at 2.38 Å, 1 Si at 2.44 Å, 5 Ho at 3.17–3.57 Å
Os ×4 at 0.5000 0.0000 0.7500; neighbours 4 Si at 2.38 Å, 4 Os at 2.93 Å, 4 Ho at 3.16 Å
Volume 81.9 Å³ per formula unit, formation energy -335 kJ/mol
Same arrangement of atoms: SmRh2Si2, HoRh2Si2, DyIr2Si2, EuPd2As2

Na6ZnHf3Si2P4O24
Space group P1 (No. 1), 120 atoms in the conventional cell
Cell: a = 8.928 Å, b = 8.937 Å, c = 22.347 Å, α = 89.72 °, β = 89.94 °, γ = 60.40 °
Na: neighbours 5 to 8 O at 2.25–3.04 Å
Hf: neighbours 6 O at 1.97–2.20 Å
Zn: neighbours 5 to 6 O at 1.93–2.34 Å
Si: neighbours 4 O at 1.58–1.65 Å
P: neighbours 4 O at 1.49–1.58 Å
O: neighbours 0 to 1 P at 1.49–1.58 Å, 0 to 1 Zn at 1.93–2.34 Å, 0 to 3 Na at 2.25–3.04 Å, 0 to 1 Hf at 1.97–2.20 Å, 0 to 1 Si at 1.58–1.65 Å
Volume 516.8 Å³ per formula unit, formation energy -11222 kJ/mol

NaCeP4O12
Space group P2_1/c (No. 14), 72 atoms in the conventional cell
Cell: a = 7.200 Å, b = 13.061 Å, c = 12.236 Å, β = 125.58 °
Na ×4 at 0.0663 0.7811 0.5657; neighbours 7 O at 2.35–3.04 Å
Ce ×4 at 0.4614 0.7847 0.4760; neighbours 8 O at 2.41–2.52 Å
P ×4 at 0.0041 0.4004 0.7563; neighbours 4 O at 1.49–1.58 Å
P ×4 at 0.1202 0.3858 0.2360; neighbours 4 O at 1.48–1.59 Å
P ×4 at 0.5791 0.0885 0.8061; neighbours 4 O at 1.49–1.60 Å
P ×4 at 0.3362 0.1284 0.1921; neighbours 4 O at 1.48–1.59 Å
O ×4 at 0.8005 0.3346 0.7077; neighbours 1 P at 1.49 Å, 1 Na at 2.45 Å, 1 Ce at 2.47 Å
O ×4 at 0.3145 0.2879 0.6029; neighbours 1 P at 1.49 Å, 1 Na at 2.45 Å, 1 Ce at 2.50 Å
O ×4 at 0.0940 0.3765 0.6678; neighbours 2 P at 1.58 Å
O ×4 at 0.6920 0.5790 0.7858; neighbours 2 P at 1.59 Å
O ×4 at 0.2150 0.1910 0.8449; neighbours 1 P at 1.48 Å, 1 Ce at 2.41 Å, 1 Na at 3.04 Å
O ×4 at 0.3438 0.4769 0.6292; neighbours 2 P at 1.59 Å
O ×4 at 0.4784 0.8677 0.6620; neighbours 1 P at 1.48 Å, 1 Ce at 2.46 Å, 1 Na at 2.72 Å
O ×4 at 0.9192 0.5140 0.7079; neighbours 2 P at 1.58 Å
O ×4 at 0.6617 0.3388 0.4188; neighbours 1 P at 1.49 Å, 1 Na at 2.43 Å, 1 Ce at 2.52 Å
O ×4 at 0.6495 0.1071 0.7152; neighbours 1 P at 1.49 Å, 1 Ce at 2.44 Å
O ×4 at 0.0857 0.6429 0.8986; neighbours 1 P at 1.49 Å, 1 Na at 2.35 Å, 1 Ce at 2.47 Å
O ×4 at 0.1884 0.3956 0.9031; neighbours 1 P at 1.49 Å, 1 Ce at 2.51 Å, 1 Na at 2.56 Å
Volume 233.9 Å³ per formula unit, formation energy -4820 kJ/mol

Al4Si
Space group R-3m (No. 166), 15 atoms in the conventional cell
Cell: a = 2.834 Å, c = 33.998 Å
Al ×6 at 0.6667 0.3333 0.7309; neighbours 3 Si at 2.73 Å, 9 Al at 2.83 Å
Al ×6 at 0.0000 0.0000 0.7989; neighbours 12 Al at 2.83–2.86 Å
Si ×3 at 0.3333 0.6667 0.6667; neighbours 6 Al at 2.73 Å
Volume 78.8 Å³ per formula unit, formation energy 55 kJ/mol
Same arrangement of atoms: Pb4Sb

Ca7PbN6
Space group Ibam (No. 72), 56 atoms in the conventional cell
Cell: a = 6.391 Å, b = 11.957 Å, c = 12.603 Å
Ca ×8 at 0.2875 0.5503 0.5000; neighbours 4 N at 2.43–2.47 Å
Ca ×16 at 0.6196 0.2202 0.6281; neighbours 5 N at 2.29–2.79 Å
Ca ×4 at 0.0000 0.0000 0.7500; neighbours 4 N at 2.51 Å
Pb ×4 at 0.5000 0.0000 0.7500; neighbours 4 N at 2.16 Å
N ×16 at 0.7096 0.1193 0.8228; neighbours 1 Pb at 2.16 Å, 5 Ca at 2.29–2.79 Å
N ×8 at 0.8721 0.1483 0.5000; neighbours 6 Ca at 2.44–2.75 Å
Volume 240.8 Å³ per formula unit, formation energy -849 kJ/mol

Na4Ga3Si3NO14
Space group P1 (No. 1), 50 atoms in the conventional cell
Cell: a = 8.948 Å, b = 8.968 Å, c = 9.337 Å, α = 90.27 °, β = 91.16 °, γ = 90.64 °
Na ×1 at 0.7947 0.1731 0.7897; neighbours 5 O at 2.18–2.62 Å, 1 N at 2.95 Å
Na ×1 at 0.7876 0.7889 0.2168; neighbours 5 O at 2.20–2.55 Å, 1 N at 3.07 Å
Na ×1 at 0.6582 0.3343 0.3516; neighbours 3 O at 2.29–2.47 Å, 1 N at 2.53 Å
Na ×1 at 0.6855 0.6545 0.6728; neighbours 6 O at 2.30–2.84 Å, 1 N at 2.77 Å
Na ×1 at 0.3391 0.3325 0.6873; neighbours 5 O at 2.34–3.04 Å, 1 N at 2.48 Å
Na ×1 at 0.3563 0.6459 0.3259; neighbours 3 O at 2.35–2.42 Å, 1 N at 2.60 Å
Na ×1 at 0.1644 0.1524 0.1715; neighbours 3 O at 2.21–2.31 Å, 1 N at 2.84 Å
Na ×1 at 0.1948 0.7943 0.7785; neighbours 5 O at 2.20–2.78 Å
Ga ×1 at 0.0215 0.7509 0.4580; neighbours 5 O at 1.85–2.01 Å
Ga ×1 at 0.7413 0.4853 0.0297; neighbours 4 O at 1.81–1.86 Å
Ga ×1 at 0.4957 0.9869 0.2499; neighbours 4 O at 1.80–1.83 Å
Ga ×1 at 0.4972 0.9990 0.7923; neighbours 4 O at 1.81–1.85 Å
Ga ×1 at 0.2409 0.4821 0.0001; neighbours 4 O at 1.82–1.84 Å
Ga ×1 at 0.0013 0.2445 0.4866; neighbours 4 O at 1.81–1.83 Å
Si ×1 at 0.0064 0.4815 0.2472; neighbours 4 O at 1.62–1.63 Å
Si ×1 at 0.7272 0.0061 0.5179; neighbours 4 O at 1.61–1.66 Å
Si ×1 at 0.4965 0.7314 0.0061; neighbours 4 O at 1.62 Å
Si ×1 at 0.4937 0.2434 0.0253; neighbours 4 O at 1.62 Å
Si ×1 at 0.2429 0.9958 0.4679; neighbours 4 O at 1.60–1.68 Å
Si ×1 at 0.0203 0.5005 0.7149; neighbours 4 O at 1.59–1.68 Å
N ×1 at 0.4879 0.4768 0.5140; neighbours 4 Na at 2.48–2.77 Å
N ×1 at 0.8610 0.0956 0.0907; neighbours 3 Na at 2.84–3.07 Å
O ×1 at 0.9232 0.3519 0.3395; neighbours 1 Si at 1.63 Å, 1 Ga at 1.81 Å, 1 Na at 2.38 Å
O ×1 at 0.9749 0.6407 0.6207; neighbours 1 Si at 1.59 Å, 1 Ga at 1.87 Å, 2 Na at 2.65–2.78 Å
O ×1 at 0.8476 0.4604 0.7732; neighbours 1 O at 1.48 Å, 1 Si at 1.68 Å, 2 Na at 2.46–2.62 Å
O ×1 at 0.8726 0.5651 0.1599; neighbours 1 Si at 1.63 Å, 1 Ga at 1.81 Å, 1 Na at 2.22 Å
O ×1 at 0.8470 0.1363 0.5610; neighbours 1 Si at 1.62 Å, 1 Ga at 1.83 Å, 1 Na at 2.22 Å
O ×1 at 0.8254 0.8548 0.4814; neighbours 1 O at 1.51 Å, 1 Si at 1.66 Å, 1 Ga at 2.01 Å, 2 Na at 2.55–2.84 Å
O ×1 at 0.6378 0.0605 0.3760; neighbours 1 Si at 1.61 Å, 1 Ga at 1.83 Å, 1 Na at 2.47 Å
O ×1 at 0.6432 0.9660 0.6643; neighbours 1 Si at 1.61 Å, 1 Ga at 1.81 Å, 2 Na at 2.55–2.82 Å
O ×1 at 0.6142 0.3504 0.1093; neighbours 1 Si at 1.62 Å, 1 Ga at 1.82 Å, 1 Na at 2.29 Å
O ×1 at 0.6348 0.6341 0.9462; neighbours 1 Si at 1.63 Å, 1 Ga at 1.82 Å, 1 Na at 2.61 Å
O ×1 at 0.5809 0.1417 0.9091; neighbours 1 Si at 1.63 Å, 1 Ga at 1.82 Å, 1 Na at 2.25 Å
O ×1 at 0.5624 0.8404 0.1325; neighbours 1 Si at 1.63 Å, 1 Ga at 1.82 Å, 1 Na at 2.20 Å
O ×1 at 0.7036 0.7424 0.4422; neighbours 1 O at 1.51 Å, 2 Na at 2.29–2.30 Å
O ×1 at 0.4159 0.1380 0.1439; neighbours 1 Si at 1.62 Å, 1 Ga at 1.83 Å, 1 Na at 2.28 Å
O ×1 at 0.4319 0.8263 0.8710; neighbours 1 Si at 1.63 Å, 1 Ga at 1.81 Å, 1 Na at 2.29 Å
O ×1 at 0.3641 0.3343 0.9402; neighbours 1 Si at 1.62 Å, 1 Ga at 1.83 Å, 1 Na at 2.37 Å
O ×1 at 0.3604 0.6335 0.0711; neighbours 1 Si at 1.62 Å, 1 Ga at 1.83 Å, 1 Na at 2.38 Å
O ×1 at 0.3666 0.0888 0.5746; neighbours 1 O at 1.49 Å, 1 Si at 1.68 Å, 1 Na at 2.44 Å
O ×1 at 0.3399 0.9143 0.3481; neighbours 1 Si at 1.61 Å, 1 Ga at 1.80 Å, 1 Na at 2.42 Å
O ×1 at 0.1574 0.8712 0.5579; neighbours 1 Si at 1.60 Å, 1 Ga at 1.85 Å, 1 Na at 2.20 Å
O ×1 at 0.1389 0.1265 0.4049; neighbours 1 Si at 1.61 Å, 1 Ga at 1.81 Å, 1 Na at 2.21 Å
O ×1 at 0.1383 0.5495 0.8408; neighbours 1 Si at 1.62 Å, 1 Ga at 1.84 Å, 2 Na at 2.33–3.04 Å
O ×1 at 0.1237 0.4036 0.1387; neighbours 1 Si at 1.63 Å, 1 Ga at 1.82 Å, 1 Na at 2.31 Å
O ×1 at 0.0833 0.3550 0.6341; neighbours 1 Si at 1.62 Å, 1 Ga at 1.83 Å, 1 Na at 2.34 Å
O ×1 at 0.0997 0.5963 0.3495; neighbours 1 Si at 1.62 Å, 1 Ga at 1.86 Å, 1 Na at 2.35 Å
O ×1 at 0.3168 0.0743 0.7256; neighbours 1 O at 1.49 Å, 1 Ga at 1.85 Å, 2 Na at 2.35–2.78 Å
O ×1 at 0.0191 0.8632 0.2807; neighbours 1 Ga at 1.94 Å, 1 Na at 2.24 Å
O ×1 at 0.8592 0.3748 0.9075; neighbours 1 O at 1.48 Å, 1 Ga at 1.86 Å, 1 Na at 2.18 Å
Volume 374.5 Å³ per formula unit, formation energy -4878 kJ/mol

Pr2UTe5
Space group C2 (No. 5), 32 atoms in the conventional cell
Cell: a = 18.616 Å, b = 6.154 Å, c = 8.838 Å, β = 90.36 °
Pr ×4 at 0.7506 0.4989 0.7314; neighbours 7 Te at 3.09–3.24 Å, 2 U at 4.28–4.41 Å, 2 Pr at 4.29–4.36 Å
Pr ×4 at 0.5871 0.9910 0.7392; neighbours 8 Te at 3.19–3.30 Å, 2 Pr at 4.29–4.36 Å, 2 U at 4.34–4.53 Å
U ×4 at 0.9156 0.0135 0.7374; neighbours 8 Te at 3.16–3.27 Å, 4 Pr at 4.28–4.53 Å
Te ×4 at 0.7482 0.4985 0.3652; neighbours 1 U at 3.18 Å, 4 Pr at 3.19–3.24 Å
Te ×4 at 0.9173 0.9957 0.3693; neighbours 3 Pr at 3.20–3.25 Å, 2 U at 3.26 Å
Te ×4 at 0.5831 0.0085 0.3659; neighbours 2 U at 3.18–3.24 Å, 3 Pr at 3.22–3.30 Å
Te ×4 at 0.6831 0.7409 0.0018; neighbours 3 Pr at 3.09–3.30 Å, 1 U at 3.27 Å
Te ×2 at 0.5000 0.2536 0.0000; neighbours 2 Te at 3.07 Å, 2 U at 3.22 Å, 2 Pr at 3.26 Å
Te ×2 at 0.5000 0.7524 0.0000; neighbours 2 Te at 3.07 Å, 2 U at 3.16 Å, 2 Pr at 3.19 Å
Volume 253.1 Å³ per formula unit, formation energy -1115 kJ/mol

K6Nb4S25
Space group P2_1/c (No. 14), 140 atoms in the conventional cell
Cell: a = 15.557 Å, b = 12.835 Å, c = 20.836 Å, β = 122.84 °
K ×4 at 0.1139 0.0175 0.7350; neighbours 11 S at 3.19–3.81 Å
K ×4 at 0.3987 0.5084 0.7898; neighbours 9 S at 3.05–3.57 Å
K ×4 at 0.5191 0.1988 0.0656; neighbours 12 S at 3.21–3.94 Å
K ×4 at 0.2818 0.6394 0.0919; neighbours 10 S at 3.23–3.84 Å
K ×4 at 0.0385 0.1894 0.0816; neighbours 10 S at 3.18–3.70 Å
K ×4 at 0.1853 0.1231 0.4098; neighbours 9 S at 3.24–3.55 Å
Nb ×4 at 0.3907 0.2015 0.8349; neighbours 7 S at 2.21–2.99 Å
Nb ×4 at 0.8986 0.2218 0.8247; neighbours 7 S at 2.20–2.94 Å
Nb ×4 at 0.6636 0.8305 0.3545; neighbours 7 S at 2.23–2.84 Å
Nb ×4 at 0.1692 0.8126 0.3663; neighbours 7 S at 2.23–2.87 Å
S ×4 at 0.6103 0.5842 0.9197; neighbours 1 Nb at 2.23 Å, 4 K at 3.07–3.55 Å
S ×4 at 0.9883 0.2511 0.7582; neighbours 1 S at 2.08 Å, 2 Nb at 2.47–2.55 Å, 3 K at 3.39–3.81 Å
S ×4 at 0.5181 0.8246 0.5806; neighbours 1 Nb at 2.21 Å, 3 K at 3.21–3.84 Å
S ×4 at 0.7194 0.5926 0.4744; neighbours 2 S at 2.06 Å, 1 K at 3.60 Å
S ×4 at 0.4972 0.1940 0.7738; neighbours 1 S at 2.08 Å, 2 Nb at 2.50–2.58 Å, 2 K at 3.52–3.71 Å
S ×4 at 0.6368 0.9338 0.0963; neighbours 1 S at 2.08 Å, 1 Nb at 2.43 Å, 3 K at 3.36–3.75 Å
S ×4 at 0.7566 0.1935 0.2107; neighbours 1 S at 2.07 Å, 2 Nb at 2.45–2.87 Å, 2 K at 3.19–3.27 Å
S ×4 at 0.1557 0.8724 0.8852; neighbours 1 S at 2.08 Å, 1 Nb at 2.44 Å, 2 K at 3.39–3.54 Å
S ×4 at 0.2843 0.7769 0.2246; neighbours 1 S at 2.07 Å, 1 Nb at 2.45 Å, 3 K at 3.16–3.87 Å
S ×4 at 0.2106 0.2473 0.7765; neighbours 1 S at 2.07 Å, 1 Nb at 2.45 Å, 3 K at 3.21–3.54 Å
S ×4 at 0.6961 0.0175 0.8948; neighbours 2 S at 2.05 Å, 1 K at 3.29 Å
S ×4 at 0.3029 0.0379 0.7133; neighbours 1 S at 2.09 Å, 2 Nb at 2.43–2.99 Å, 2 K at 3.22–3.28 Å
S ×4 at 0.4855 0.4586 0.3909; neighbours 1 S at 2.08 Å, 1 Nb at 2.43 Å, 2 K at 3.23–3.94 Å
S ×4 at 0.0371 0.6524 0.0897; neighbours 1 Nb at 2.20 Å, 4 K at 3.38–3.79 Å
S ×4 at 0.8318 0.0488 0.7154; neighbours 1 S at 2.09 Å, 2 Nb at 2.46–2.94 Å, 2 K at 3.32–3.57 Å
S ×4 at 0.2770 0.3077 0.7211; neighbours 1 S at 2.07 Å, 2 Nb at 2.46–2.84 Å, 2 K at 3.05–3.24 Å
S ×4 at 0.2069 0.2170 0.0379; neighbours 1 S at 2.06 Å, 1 Nb at 2.51 Å, 2 K at 3.23 Å
S ×4 at 0.8210 0.3864 0.4440; neighbours 2 S at 2.05–2.07 Å, 2 K at 3.18–3.44 Å
S ×4 at 0.8250 0.5841 0.8916; neighbours 1 S at 2.09 Å, 1 Nb at 2.45 Å, 3 K at 3.36–3.46 Å
S ×4 at 0.4561 0.1811 0.1990; neighbours 1 S at 2.08 Å, 1 Nb at 2.48 Å, 2 K at 3.42–3.48 Å
S ×4 at 0.6934 0.4298 0.1106; neighbours 1 S at 2.09 Å, 1 Nb at 2.44 Å, 3 K at 3.20–3.78 Å
S ×4 at 0.0834 0.9288 0.0920; neighbours 1 S at 2.07 Å, 1 Nb at 2.51 Å, 2 K at 3.40 Å
S ×4 at 0.0531 0.3639 0.3416; neighbours 1 S at 2.08 Å, 1 Nb at 2.49 Å, 2 K at 3.23–3.55 Å
S ×4 at 0.2928 0.8030 0.9675; neighbours 1 S at 2.08 Å, 1 Nb at 2.44 Å, 2 K at 3.35–3.41 Å
S ×4 at 0.0919 0.6088 0.9174; neighbours 1 Nb at 2.23 Å, 4 K at 3.23–3.35 Å
Volume 873.9 Å³ per formula unit, formation energy -2961 kJ/mol